Crystal structures (calculated, from a machine-learned potential, ±0.07 eV/atom)

SnS16I4
Space group P1 (No. 1), 42 atoms in the conventional cell
Cell: a = 11.339 Å, b = 11.753 Å, c = 11.891 Å, α = 118.51 °, β = 97.98 °, γ = 103.90 °
Sn ×1 at 0.9242 0.9550 0.9836; neighbours 4 I at 2.65–2.68 Å
Sn ×1 at 0.4342 0.7171 0.2222; neighbours 4 I at 2.67 Å
S ×1 at 0.4639 0.1835 0.2128; neighbours 2 S at 2.03–2.13 Å
S ×1 at 0.7475 0.2175 0.1647; neighbours 2 S at 2.04–2.07 Å
S ×1 at 0.1538 0.6197 0.5811; neighbours 2 S at 2.06–2.08 Å
S ×1 at 0.6932 0.3122 0.6114; neighbours 2 S at 2.06–2.08 Å
S ×1 at 0.3375 0.7457 0.6207; neighbours 2 S at 2.01–2.08 Å
S ×1 at 0.9959 0.5533 0.9954; neighbours 2 S at 1.99–2.11 Å
S ×1 at 0.6380 0.1555 0.2617; neighbours 2 S at 2.04–2.13 Å
S ×1 at 0.2508 0.2453 0.8512; neighbours 2 S at 2.05–2.09 Å
S ×1 at 0.2677 0.4161 0.6458; neighbours 2 S at 2.00–2.08 Å
S ×1 at 0.0395 0.9316 0.6171; neighbours 2 S at 2.03–2.06 Å
S ×1 at 0.3619 0.1249 0.8222; neighbours 2 S at 2.05 Å
S ×1 at 0.0667 0.1087 0.7957; neighbours 2 S at 2.06–2.09 Å
S ×1 at 0.4126 0.1052 0.6553; neighbours 2 S at 2.06 Å
S ×1 at 0.5624 0.6302 0.7157; neighbours 2 S at 2.00–2.17 Å
S ×1 at 0.1593 0.4229 0.4946; neighbours 2 S at 2.06–2.08 Å
S ×1 at 0.0975 0.4729 0.8580; neighbours 2 S at 2.04–2.11 Å
S ×1 at 0.7037 0.4378 0.8111; neighbours 2 S at 2.01–2.08 Å
S ×1 at 0.8855 0.4048 0.3131; neighbours 2 S at 2.06 Å
S ×1 at 0.8319 0.5688 0.3367; neighbours 2 S at 2.05 Å
S ×1 at 0.7085 0.3232 0.8929; neighbours 2 S at 2.01–2.20 Å
S ×1 at 0.4131 0.8524 0.8213; neighbours 2 S at 2.01–2.14 Å
S ×1 at 0.9700 0.2975 0.6901; neighbours 2 S at 2.04–2.07 Å
S ×1 at 0.1615 0.0205 0.4198; neighbours 2 S at 2.03–2.15 Å
S ×1 at 0.5121 0.3555 0.2021; neighbours 2 S at 2.03 Å
S ×1 at 0.4950 0.7283 0.8683; neighbours 2 S at 2.00–2.14 Å
S ×1 at 0.7436 0.6041 0.4831; neighbours 2 S at 2.05–2.11 Å
S ×1 at 0.9875 0.9487 0.4573; neighbours 2 S at 2.03–2.15 Å
S ×1 at 0.9069 0.3982 0.0143; neighbours 2 S at 1.99–2.20 Å
S ×1 at 0.8720 0.3670 0.5909; neighbours 2 S at 2.06 Å
S ×1 at 0.4339 0.4164 0.6073; neighbours 2 S at 2.00–2.17 Å
S ×1 at 0.2778 0.9398 0.4796; neighbours 2 S at 2.03–2.07 Å
S ×1 at 0.5485 0.5334 0.3822; neighbours 2 S at 2.05–2.11 Å
I ×1 at 0.7587 0.9824 0.8229; neighbours 1 Sn at 2.68 Å
I ×1 at 0.6226 0.9104 0.4460; neighbours 1 Sn at 2.67 Å
I ×1 at 0.0102 0.7621 0.8293; neighbours 1 Sn at 2.65 Å
I ×1 at 0.1237 0.1869 0.1467; neighbours 1 Sn at 2.66 Å
I ×1 at 0.2489 0.5621 0.2594; neighbours 1 Sn at 2.67 Å
I ×1 at 0.5338 0.5535 0.0497; neighbours 1 Sn at 2.67 Å
I ×1 at 0.3230 0.8360 0.1180; neighbours 1 Sn at 2.67 Å
I ×1 at 0.8212 0.8830 0.1389; neighbours 1 Sn at 2.67 Å
Volume 645.4 Å³ per formula unit, formation energy -0.051 eV/atom

---

LiTh2Tc
Space group Fm-3m (No. 225), 16 atoms in the conventional cell
Cell: a = 7.180 Å
Li ×4 at 0.5000 0.5000 0.5000; neighbours 8 Th at 3.11 Å
Th ×8 at 0.7500 0.7500 0.2500; neighbours 4 Tc at 3.11 Å, 4 Li at 3.11 Å, 18 Th at 3.59–5.08 Å
Tc ×4 at 0.5000 0.5000 0.0000; neighbours 8 Th at 3.11 Å
Volume 92.6 Å³ per formula unit, formation energy 0.010 eV/atom

---

Ba4Cr2MoWO12
Space group R-3m (No. 166), 60 atoms in the conventional cell
Cell: a = 5.640 Å, c = 27.663 Å
Ba ×6 at 0.3333 0.6667 0.7897; neighbours 12 O at 2.76–2.86 Å
Ba ×6 at 0.6667 0.3333 0.9603; neighbours 12 O at 2.80–2.88 Å
Cr ×6 at 0.0000 0.0000 0.7486; neighbours 6 O at 1.95–2.08 Å
Mo ×3 at 0.3333 0.6667 0.6667; neighbours 6 O at 2.02 Å
W ×3 at 0.6667 0.3333 0.8333; neighbours 6 O at 1.93 Å
O ×18 at 0.9907 0.4953 0.8733; neighbours 1 W at 1.93 Å, 1 Cr at 2.08 Å, 4 Ba at 2.82–2.88 Å
O ×18 at 0.6648 0.8324 0.9574; neighbours 1 Cr at 1.95 Å, 1 Mo at 2.02 Å, 4 Ba at 2.76–2.82 Å
Volume 254.1 Å³ per formula unit, formation energy -2.767 eV/atom

---

SrCa7Mn8O22
Space group Cmmm (No. 65), 76 atoms in the conventional cell
Cell: a = 10.597 Å, b = 10.694 Å, c = 7.464 Å
Sr ×2 at 0.5000 0.0000 0.0000; neighbours 10 O at 2.38–2.76 Å
Ca ×2 at 0.5000 0.0000 0.5000; neighbours 12 O at 2.58–3.01 Å
Ca ×4 at 0.7500 0.2500 0.0000; neighbours 10 O at 2.41–2.73 Å
Ca ×4 at 0.7500 0.2500 0.5000; neighbours 12 O at 2.54–2.90 Å
Ca ×2 at 0.0000 0.0000 0.0000; neighbours 10 O at 2.43–2.96 Å
Ca ×2 at 0.0000 0.0000 0.5000; neighbours 12 O at 2.29–2.92 Å
Mn ×8 at 0.2467 0.0000 0.7437; neighbours 5 O at 1.85–1.90 Å
Mn ×8 at 0.0000 0.7531 0.7553; neighbours 6 O at 1.85–1.93 Å
O ×4 at 0.2159 0.0000 0.5000; neighbours 2 Mn at 1.85 Å, 4 Ca at 2.29–3.01 Å
O ×4 at 0.5000 0.2229 0.0000; neighbours 2 Mn at 1.85 Å, 1 Sr at 2.38 Å, 3 Ca at 2.67–2.96 Å
O ×4 at 0.0000 0.7810 0.5000; neighbours 2 Mn at 1.93 Å, 4 Ca at 2.34–3.00 Å
O ×16 at 0.8730 0.3740 0.7325; neighbours 2 Mn at 1.90–1.92 Å, 3 Ca at 2.54–2.73 Å, 1 Sr at 2.76 Å
O ×16 at 0.6274 0.6242 0.7970; neighbours 2 Mn at 1.88–1.91 Å, 4 Ca at 2.41–2.92 Å
Volume 423.0 Å³ per formula unit, formation energy -2.517 eV/atom

---

Li11MnAs6
Space group Fdd2 (No. 43), 144 atoms in the conventional cell
Cell: a = 8.424 Å, b = 25.489 Å, c = 11.867 Å
Li ×16 at 0.0123 0.3342 0.3781; neighbours 4 As at 2.53–2.72 Å, 6 Li at 2.92–3.09 Å
Li ×16 at 0.4948 0.3317 0.3733; neighbours 4 As at 2.55–2.70 Å, 6 Li at 2.91–3.02 Å
Li ×16 at 0.0069 0.3345 0.6284; neighbours 4 As at 2.54–2.59 Å, 5 Li at 2.91–2.98 Å, 1 Mn at 3.05 Å
Li ×8 at 0.5000 0.5000 0.3655; neighbours 4 As at 2.54–2.71 Å, 6 Li at 2.73–3.07 Å
Li ×16 at 0.4970 0.3383 0.6273; neighbours 4 As at 2.51–2.71 Å, 5 Li at 2.94–3.07 Å, 1 Mn at 3.10 Å
Li ×8 at 0.5000 0.5000 0.1351; neighbours 4 As at 2.59 Å, 5 Li at 2.73–2.94 Å, 1 Mn at 3.10 Å
Li ×8 at 0.5000 0.5000 0.6123; neighbours 4 As at 2.58–2.73 Å, 5 Li at 2.93–3.09 Å, 1 Mn at 3.10 Å
Mn ×8 at 0.5000 0.5000 0.8735; neighbours 4 As at 2.34 Å, 6 Li at 3.05–3.10 Å
As ×16 at 0.5223 0.2519 0.7370; neighbours 1 Mn at 2.34 Å, 7 Li at 2.56–2.73 Å
As ×16 at 0.2547 0.3351 0.5043; neighbours 8 Li at 2.51–2.59 Å
As ×16 at 0.7511 0.3248 0.5089; neighbours 1 Mn at 2.34 Å, 7 Li at 2.58–2.72 Å
Volume 318.5 Å³ per formula unit, formation energy -0.559 eV/atom

---

CsCdSmSe3
Space group Cmcm (No. 63), 24 atoms in the conventional cell
Cell: a = 4.297 Å, b = 15.688 Å, c = 11.172 Å
Cs ×4 at 0.5000 0.2432 0.2500; neighbours 8 Se at 3.58–3.84 Å
Sm ×4 at 0.5000 0.5000 0.5000; neighbours 6 Se at 2.93–2.95 Å
Cd ×4 at 0.0000 0.4594 0.2500; neighbours 4 Se at 2.59–2.67 Å
Se ×8 at 0.0000 0.3778 0.4517; neighbours 1 Cd at 2.59 Å, 2 Sm at 2.93 Å, 3 Cs at 3.76–3.84 Å
Se ×4 at 0.0000 0.0609 0.2500; neighbours 2 Cd at 2.67 Å, 2 Sm at 2.95 Å, 2 Cs at 3.58 Å
Volume 188.3 Å³ per formula unit, formation energy -1.596 eV/atom

---

Li4Co7O2F14
Space group P-1 (No. 2), 27 atoms in the conventional cell
Cell: a = 5.877 Å, b = 6.012 Å, c = 10.300 Å, α = 105.07 °, β = 92.37 °, γ = 118.14 °
Li ×2 at 0.5547 0.5974 0.6806; neighbours 4 F at 1.87–1.93 Å
Li ×2 at 0.9504 0.4282 0.8135; neighbours 3 F at 1.92–2.00 Å, 1 O at 1.94 Å
Co ×1 at 0.5000 0.5000 0.0000; neighbours 6 F at 2.01–2.04 Å
Co ×2 at 0.2224 0.9951 0.7478; neighbours 1 O at 1.95 Å, 5 F at 2.00–2.18 Å
Co ×1 at 0.5000 0.0000 0.0000; neighbours 2 O at 1.95 Å, 4 F at 2.15 Å
Co ×1 at 0.5000 0.0000 0.5000; neighbours 6 F at 2.02–2.08 Å
Co ×1 at 0.0000 0.0000 0.0000; neighbours 2 O at 1.94 Å, 4 F at 2.14–2.19 Å
Co ×1 at 0.0000 0.5000 0.5000; neighbours 6 F at 2.01–2.07 Å
O ×2 at 0.8485 0.1862 0.1141; neighbours 3 Co at 1.94 Å, 1 Li at 1.94 Å
F ×2 at 0.3889 0.7368 0.1219; neighbours 1 Li at 2.00 Å, 3 Co at 2.01–2.18 Å
F ×2 at 0.1363 0.2691 0.8774; neighbours 1 Li at 1.95 Å, 3 Co at 2.04–2.19 Å
F ×2 at 0.1405 0.7349 0.3816; neighbours 1 Li at 1.92 Å, 2 Co at 2.01 Å
F ×2 at 0.3780 0.2204 0.6282; neighbours 1 Li at 1.90 Å, 2 Co at 2.00–2.02 Å
F ×2 at 0.3862 0.2669 0.1223; neighbours 1 Li at 1.93 Å, 3 Co at 2.03–2.15 Å
F ×2 at 0.8758 0.7276 0.6206; neighbours 1 Li at 1.87 Å, 2 Co at 2.01 Å
F ×2 at 0.3674 0.7572 0.6239; neighbours 1 Li at 1.93 Å, 3 Co at 2.07–2.17 Å
Volume 304.1 Å³ per formula unit, formation energy -2.340 eV/atom

---

PuO2
Space group P4_2/mnm (No. 136), 6 atoms in the conventional cell
Cell: a = 5.051 Å, c = 3.554 Å
Pu ×2 at 0.0000 0.0000 0.0000; neighbours 6 O at 2.22–2.23 Å
O ×4 at 0.3105 0.3105 0.0000; neighbours 3 Pu at 2.22–2.23 Å
Volume 45.3 Å³ per formula unit, formation energy -3.438 eV/atom
Same arrangement of atoms: CoF2, RhO2, IrO2, MgF2